## Relaxed crystal structures (calculated, ±0.05 eV per atom)

Li2VP3O10
Space group P-1 (No. 2), 32 atoms in the conventional cell
Cell: a = 6.993 Å, b = 7.923 Å, c = 8.330 Å, α = 72.27 °, β = 66.25 °, γ = 64.74 °
Li ×2 at 0.2644 0.4121 0.0467; neighbours 4 O at 1.83–2.03 Å
Li ×2 at 0.2649 0.9144 0.5499; neighbours 4 O at 1.83–2.01 Å
V ×2 at 0.6567 0.7546 0.2516; neighbours 6 O at 1.92–2.19 Å
P ×2 at 0.1962 0.0485 0.1849; neighbours 4 O at 1.47–1.65 Å
P ×2 at 0.5618 0.5534 0.6880; neighbours 4 O at 1.47–1.65 Å
P ×2 at 0.0483 0.7421 0.2503; neighbours 4 O at 1.50–1.57 Å
O ×2 at 0.0196 0.6261 0.1540; neighbours 1 P at 1.50 Å, 1 Li at 1.95 Å, 1 V at 2.19 Å
O ×2 at 0.1869 0.1429 0.6509; neighbours 1 P at 1.52 Å, 1 Li at 2.00 Å, 1 V at 2.09 Å
O ×2 at 0.4348 0.3475 0.1898; neighbours 1 P at 1.47 Å, 1 Li at 1.83 Å
O ×2 at 0.2892 0.1607 0.0106; neighbours 1 P at 1.51 Å, 1 V at 2.01 Å, 1 Li at 2.03 Å
O ×2 at 0.3627 0.9464 0.2903; neighbours 1 P at 1.54 Å, 1 V at 1.93 Å, 1 Li at 1.96 Å
O ×2 at 0.0244 0.8476 0.7006; neighbours 1 P at 1.47 Å, 1 Li at 1.83 Å
O ×2 at 0.1779 0.8780 0.1240; neighbours 2 P at 1.57–1.65 Å
O ×2 at 0.5253 0.6713 0.5163; neighbours 1 P at 1.50 Å, 1 Li at 2.01 Å, 1 V at 2.03 Å
O ×2 at 0.3968 0.4457 0.7863; neighbours 1 P at 1.54 Å, 1 V at 1.92 Å, 1 Li at 1.97 Å
O ×2 at 0.1915 0.6122 0.3757; neighbours 2 P at 1.57–1.65 Å
Volume 188.5 Å³ per formula unit, formation energy -40.55 eV per formula unit

---

Cu3Ag
Space group I4/mmm (No. 139), 8 atoms in the conventional cell
Cell: a = 3.732 Å, c = 7.460 Å
Cu ×4 at 0.0000 0.5000 0.2500; neighbours 4 Ag at 2.64 Å, 8 Cu at 2.64 Å
Cu ×2 at 0.5000 0.5000 0.0000; neighbours 8 Cu at 2.64 Å, 4 Ag at 2.64 Å
Ag ×2 at 0.0000 0.0000 0.0000; neighbours 12 Cu at 2.64 Å
Volume 51.9 Å³ per formula unit, formation energy 0.27 eV per formula unit
Same arrangement of atoms: Ti3Nb, TmPu3, Sr3Cr, Cd3Bi

---

Na3Li3Rh2F12
Space group Ia-3d (No. 230), 160 atoms in the conventional cell
Cell: a = 12.298 Å
Na ×24 at 0.1250 0.0000 0.2500; neighbours 8 F at 2.37–2.47 Å
Li ×24 at 0.8750 0.5000 0.7500; neighbours 4 F at 1.83 Å
Rh ×16 at 0.5000 0.5000 0.5000; neighbours 6 F at 1.97 Å
F ×96 at 0.1018 0.1976 0.2798; neighbours 1 Li at 1.83 Å, 1 Rh at 1.97 Å, 2 Na at 2.37–2.47 Å
Volume 232.5 Å³ per formula unit, formation energy -51.86 eV per formula unit
Same arrangement of atoms: Ca3In2Si3O12, Eu3Sc2Fe3O12, Ca3Mg2As3O12, Nd3Tm2Ga3O12

* * *

## Relaxed crystal structure (±0.03 eV/atom)

### Na2TeO4
Space group P2_1/c (No. 14), 56 atoms in the conventional cell
Cell: a = 10.572 Å, b = 5.135 Å, c = 13.795 Å, β = 103.58 °
Na ×4 at 0.5433 0.6064 0.1861
Na ×4 at 0.9316 0.2501 0.1015
Na ×4 at 0.8550 0.7613 0.6962
Na ×4 at 0.6285 0.2549 0.0339
Te ×4 at 0.7915 0.2247 0.3165
Te ×4 at 0.7239 0.7759 0.9224
O ×4 at 0.6855 0.5945 0.7872
O ×4 at 0.7353 0.1373 0.6905
O ×4 at 0.6401 0.0968 0.8558
O ×4 at 0.1773 0.9513 0.5493
O ×4 at 0.5696 0.8509 0.4414
O ×4 at 0.9426 0.0845 0.2961
O ×4 at 0.2190 0.4177 0.4536
O ×4 at 0.1306 0.0489 0.1228
Volume 91.0 Å³ per formula unit, formation energy -1.630 eV/atom